# Relaxed crystal structures (calculated, from a machine-learned potential, ±1.2 kcal/mol per atom)

### PdH12C4N2O10
Space group P2_1/c (No. 14), 58 atoms in the conventional cell
Cell: a = 6.649 Å, b = 13.978 Å, c = 6.117 Å, β = 109.51 °
H ×4 at 0.3801 0.3264 0.0382; neighbours 1 O at 0.97 Å
H ×4 at 0.1098 0.1108 0.1321; neighbours 1 N at 1.02 Å
H ×4 at 0.4939 0.7368 0.4852; neighbours 1 O at 0.97 Å
H ×4 at 0.8145 0.8107 0.0360; neighbours 1 N at 1.03 Å
H ×4 at 0.9924 0.3926 0.3432; neighbours 1 N at 1.02 Å
H ×4 at 0.9486 0.2996 0.4909; neighbours 1 N at 1.02 Å
Pd ×2 at 0.5000 0.0000 0.0000; neighbours 4 O at 2.00 Å
C ×4 at 0.7498 0.0094 0.4608; neighbours 2 O at 1.23–1.29 Å, 1 C at 1.55 Å
C ×4 at 0.7589 0.1098 0.3584; neighbours 2 O at 1.22–1.29 Å, 1 C at 1.55 Å
N ×4 at 0.0597 0.3491 0.4835; neighbours 4 H at 1.02 Å
O ×4 at 0.6197 0.7259 0.0659; neighbours 2 H at 0.97 Å
O ×4 at 0.3655 0.4470 0.1807; neighbours 1 C at 1.29 Å, 1 Pd at 2.00 Å
O ×4 at 0.8513 0.5058 0.1659; neighbours 1 C at 1.23 Å
O ×4 at 0.8568 0.1733 0.4868; neighbours 1 C at 1.22 Å
O ×4 at 0.6612 0.1181 0.1381; neighbours 1 C at 1.29 Å, 1 Pd at 2.00 Å
Volume 267.9 Å³ per formula unit, formation energy -621 kcal/mol

### TbScSi
Space group Amm2 (No. 38), 36 atoms in the conventional cell
Cell: a = 6.156 Å, b = 14.382 Å, c = 9.079 Å
Tb ×4 at 0.0000 0.8575 0.8371; neighbours 5 Si at 2.84–3.22 Å, 6 Sc at 3.03–3.62 Å, 6 Tb at 3.77–4.75 Å
Tb ×2 at 0.0000 0.0000 0.3095; neighbours 6 Sc at 2.77–3.23 Å, 5 Si at 2.83–3.21 Å, 6 Tb at 3.96–4.75 Å
Tb ×4 at 0.5000 0.6284 0.6254; neighbours 5 Si at 2.81–3.17 Å, 6 Sc at 3.16–3.76 Å, 6 Tb at 3.69–4.05 Å
Tb ×2 at 0.5000 0.0000 0.7546; neighbours 7 Si at 2.97–3.31 Å, 4 Sc at 3.55 Å, 6 Tb at 3.77–3.84 Å
Sc ×8 at 0.2521 0.8447 0.5018; neighbours 4 Si at 2.83–3.18 Å, 4 Sc at 3.05–3.41 Å, 6 Tb at 3.23–3.76 Å
Sc ×4 at 0.0000 0.6705 0.6678; neighbours 5 Tb at 2.77–3.16 Å, 2 Si at 3.03 Å, 4 Sc at 3.31–3.41 Å
Si ×4 at 0.1915 0.0000 0.0210; neighbours 1 Si at 2.36 Å, 6 Tb at 2.81–3.07 Å, 2 Sc at 3.03 Å
Si ×2 at 0.0000 0.0000 0.6206; neighbours 5 Tb at 2.83–3.31 Å, 4 Sc at 2.93 Å
Si ×4 at 0.5000 0.2956 0.2986; neighbours 5 Tb at 2.87–3.22 Å, 4 Sc at 3.13–3.18 Å
Si ×2 at 0.5000 0.0000 0.4087; neighbours 4 Sc at 2.83 Å, 5 Tb at 3.14–3.21 Å
Volume 67.0 Å³ per formula unit, formation energy -33 kcal/mol

### Cs4IrO4
Space group C2/m (No. 12), 18 atoms in the conventional cell
Cell: a = 10.254 Å, b = 6.684 Å, c = 6.576 Å, β = 107.94 °
Cs ×4 at 0.1894 0.0000 0.0933; neighbours 6 O at 2.91–4.01 Å
Cs ×4 at 0.3851 0.0000 0.6630; neighbours 6 O at 3.00–3.19 Å
Ir ×2 at 0.0000 0.0000 0.5000; neighbours 4 O at 1.92 Å
O ×8 at 0.3923 0.7024 0.3179; neighbours 1 Ir at 1.92 Å, 6 Cs at 2.91–4.01 Å
Volume 214.4 Å³ per formula unit, formation energy -277 kcal/mol

### MgCo2Bi2O8
Space group Imm2 (No. 44), 26 atoms in the conventional cell
Cell: a = 5.990 Å, b = 6.449 Å, c = 8.812 Å
Mg ×2 at 0.5000 0.5000 0.1485; neighbours 4 O at 2.04–2.06 Å
Co ×4 at 0.2546 0.5000 0.7517; neighbours 6 O at 2.04–2.20 Å
Bi ×4 at 0.0000 0.7561 0.0061; neighbours 6 O at 2.03–2.18 Å
O ×4 at 0.2372 0.0000 0.0092; neighbours 2 Bi at 2.12 Å, 1 Co at 2.14 Å
O ×4 at 0.0000 0.7272 0.7710; neighbours 1 Mg at 2.06 Å, 1 Bi at 2.08 Å, 2 Co at 2.12 Å
O ×4 at 0.5000 0.7177 0.7357; neighbours 1 Bi at 2.03 Å, 2 Co at 2.04 Å
O ×4 at 0.2377 0.5000 0.0010; neighbours 1 Mg at 2.04 Å, 2 Bi at 2.18 Å, 1 Co at 2.20 Å
Volume 170.2 Å³ per formula unit, formation energy -371 kcal/mol

### MgMnV2O6
Space group Cm (No. 8), 20 atoms in the conventional cell
Cell: a = 9.450 Å, b = 3.905 Å, c = 6.501 Å, β = 115.21 °
Mg ×2 at 0.9729 0.5000 0.2615; neighbours 6 O at 1.96–2.24 Å
Mn ×2 at 0.4529 0.5000 0.9354; neighbours 7 O at 2.00–2.62 Å
V ×2 at 0.8052 0.0000 0.3743; neighbours 6 O at 1.65–2.25 Å
V ×2 at 0.1840 0.0000 0.6248; neighbours 6 O at 1.69–2.24 Å
O ×2 at 0.6506 0.0000 0.1266; neighbours 1 V at 1.65 Å, 1 Mg at 2.20 Å, 2 Mn at 2.62 Å
O ×2 at 0.3511 0.0000 0.9069; neighbours 1 V at 1.84 Å, 1 Mg at 2.09 Å, 2 Mn at 2.15 Å
O ×2 at 0.9820 0.0000 0.2809; neighbours 2 Mg at 1.96 Å, 2 V at 2.01–2.24 Å, 1 Mn at 2.14 Å
O ×2 at 0.0304 0.0000 0.6928; neighbours 2 V at 1.69–2.25 Å, 1 Mn at 2.00 Å
O ×2 at 0.1995 0.5000 0.5741; neighbours 3 V at 1.95–2.00 Å, 1 Mg at 2.24 Å, 1 Mn at 2.54 Å
O ×2 at 0.8221 0.5000 0.4264; neighbours 3 V at 1.98–2.19 Å, 1 Mg at 2.12 Å
Volume 108.5 Å³ per formula unit, formation energy -570 kcal/mol

### LaSeS
Space group P2_1/c (No. 14), 12 atoms in the conventional cell
Cell: a = 8.335 Å, b = 4.145 Å, c = 8.293 Å, β = 90.03 °
La ×4 at 0.7849 0.7195 0.6275; neighbours 5 S at 2.92–3.14 Å, 4 Se at 3.04–3.25 Å
Se ×4 at 0.4981 0.6811 0.8828; neighbours 1 Se at 2.46 Å, 4 La at 3.04–3.25 Å
S ×4 at 0.1345 0.7419 0.6253; neighbours 5 La at 2.92–3.14 Å
Volume 71.6 Å³ per formula unit, formation energy -145 kcal/mol